Mixtures of solids and their lowest-energy products at 0 K (calculated, from a machine-learned potential)

SbF3 + LaF3: no products of lower energy found
3 HgO + 2 Er -> 3 Hg + Er2O3   -16.90 ± 0.16 eV
AcI3 + TiI4: no products of lower energy found
AgI + TlI3 -> I2 + TlAgI2   -0.03 ± 0.12 eV
Ta3N5 + Ge3N4: no products of lower energy found
3 GeBr2 + 2 La -> 3 Ge + 2 LaBr3   -13.16 ± 0.2 eV
CeSe2 + Er -> CeSe + ErSe   -2.44 ± 0.15 eV
PuSe2 + PdSe: no products of lower energy found
Np2Se5 + SnSe: no products of lower energy found
3 Na2O + Nb2O5 -> 2 Na3NbO4   -6.56 ± 0.3 eV

* * *

MnS + 2 Cs = Mn + Cs2S   -143 ± 13 kJ/mol
YF3 + Pt: no products of lower energy found
Cs2S + Sc2S3: no products of lower energy found

* * *

3 SbCl5 + 5 Ga ⟶ 3 Sb + 5 GaCl3   -12.48 ± 0.5 eV
20 VCl5 + 25 Ti ⟶ 3 Ti7Cl16 + 4 TiCl3 + 20 VCl2   -127.66 ± 0.8 eV
HF + PF5: no products of lower energy found
Yb2O3 + Ir: no products of lower energy found
PbCl4 + AsCl3 ⟶ AsCl5 + PbCl2   -0.30 ± 0.07 eV
CeI3 + Cd: no products of lower energy found
ThSe2 + Ga: no products of lower energy found
IrCl3 + Nd ⟶ Ir + NdCl3   -8.09 ± 0.1 eV

* * *

PbCl2 + 2 Cs ⟶ Pb + 2 CsCl
Formation energies (kJ/mol): PbCl2 -359; Cs 0; Pb 0; CsCl -444.
ΔE = 1×(0) + 2×(-444) − 1×(-359) − 2×(0) = -529 ± 10 kJ/mol

RuSe2 + HgSe: no products of lower energy found

3 HgBr2 + 2 Ga ⟶ 3 Hg + 2 GaBr3
Formation energies (kJ/mol): HgBr2 -162.7; Ga 0.0; Hg 0.0; GaBr3 -373.4.
ΔE = 3×(0.0) + 2×(-373.4) − 3×(-162.7) − 2×(0.0) ≈ -259 ± 20 kJ/mol

4 CeSe2 + Fe ⟶ 2 Ce2Se3 + FeSe2
Formation energies (kJ/mol): CeSe2 -568.8; Fe 0.0; Ce2Se3 -1085.3; FeSe2 -123.5.
ΔE = 2×(-1085.3) + 1×(-123.5) − 4×(-568.8) − 1×(0.0) ≈ -19 ± 50 kJ/mol

MgTe + Sc2Te3: no products of lower energy found

2 UN2 + 3 Mg ⟶ Mg3N2 + 2 UN
Formation energies (kJ/mol): UN2 -398; Mg 0; Mg3N2 -438; UN -297.
ΔE = 1×(-438) + 2×(-297) − 2×(-398) − 3×(0) = -236 ± 70 kJ/mol